## Relaxed crystal structures (calculated, machine-learned potential, ±0.05 eV/atom)

Dy3MnB7
Space group Cmcm (No. 63), 44 atoms in the conventional cell
Cell: a = 3.411 Å, b = 15.691 Å, c = 9.254 Å
Dy ×4 at 0.0000 0.2418 0.2500; neighbours 11 B at 2.61–3.41 Å, 1 Mn at 2.96 Å, 8 Dy at 3.41–3.59 Å
Dy ×8 at 0.0000 0.1049 0.5607; neighbours 11 B at 2.60–2.71 Å, 2 Mn at 2.99–3.04 Å, 7 Dy at 3.41–3.59 Å
Mn ×4 at 0.0000 0.0534 0.2500; neighbours 10 B at 2.26–2.27 Å, 5 Dy at 2.96–3.04 Å, 2 Mn at 3.41 Å
B ×4 at 0.0000 0.4591 0.2500; neighbours 2 B at 1.72 Å, 2 Mn at 2.26 Å, 5 Dy at 2.64–3.41 Å
B ×8 at 0.0000 0.4788 0.9030; neighbours 3 B at 1.72–1.91 Å, 2 Mn at 2.27 Å, 4 Dy at 2.60–2.63 Å
B ×8 at 0.0000 0.3700 0.8475; neighbours 3 B at 1.78–1.89 Å, 2 Mn at 2.27 Å, 4 Dy at 2.61–2.64 Å
B ×8 at 0.0000 0.2728 0.9675; neighbours 3 B at 1.89–1.94 Å, 6 Dy at 2.65–2.71 Å
Volume 123.8 Å³ per formula unit, formation energy -0.666 eV/atom

CoPS
Space group P2_13 (No. 198), 12 atoms in the conventional cell
Cell: a = 5.394 Å
Co ×4 at 0.4978 0.5022 0.0022; neighbours 3 P at 2.25 Å, 3 S at 2.27 Å
P ×4 at 0.8858 0.1142 0.6142; neighbours 1 S at 2.14 Å, 3 Co at 2.25 Å
S ×4 at 0.1153 0.8847 0.3847; neighbours 1 P at 2.14 Å, 3 Co at 2.27 Å
Volume 39.2 Å³ per formula unit, formation energy -0.652 eV/atom